## Crystal structures (computed, ±0.05 eV per atom)

Hf6FeGa2
Space group P-62m (No. 189), 9 atoms in the conventional cell
Cell: a = 7.727 Å, c = 3.321 Å
Hf ×3 at 0.2519 0.0000 0.0000
Hf ×3 at 0.6034 0.0000 0.5000
Ga ×2 at 0.3333 0.6667 0.0000
Fe ×1 at 0.0000 0.0000 0.5000
Volume 171.7 Å³ per formula unit, formation energy -3.38 eV per formula unit
Same arrangement of atoms: Zr6CoAl2, Zr6FeAl2

---

Li2SnN2
Space group P-3m1 (No. 164), 5 atoms in the conventional cell
Cell: a = 3.241 Å, c = 5.417 Å
Li ×2 at 0.6667 0.3333 0.3801
Sn ×1 at 0.0000 0.0000 0.0000
N ×2 at 0.6667 0.3333 0.7749
Volume 49.3 Å³ per formula unit, formation energy -1.78 eV per formula unit
Same arrangement of atoms: Mg2CdN2, MgZn2Sb2, Cu2HoS2, MgBe2P2

---

Na8Zr3SnH16Si16O52
Space group P-1 (No. 2), 96 atoms in the conventional cell
Cell: a = 7.506 Å, b = 8.773 Å, c = 16.771 Å, α = 90.18 °, β = 90.94 °, γ = 90.09 °
Na ×2 at 0.3941 0.8135 0.6040
Na ×2 at 0.8902 0.8101 0.1039
Na ×2 at 0.6088 0.3152 0.8980
Na ×2 at 0.1053 0.3116 0.3952
Zr ×1 at 0.0000 0.0000 0.5000
Zr ×1 at 0.5000 0.5000 0.5000
Zr ×1 at 0.0000 0.5000 0.0000
Si ×2 at 0.8852 0.3445 0.5842
Si ×2 at 0.3865 0.3384 0.0825
Si ×2 at 0.1198 0.8462 0.9184
Si ×2 at 0.6140 0.8432 0.4150
Si ×2 at 0.7471 0.0600 0.6611
Si ×2 at 0.2453 0.0546 0.1561
Si ×2 at 0.2539 0.5617 0.8412
Si ×2 at 0.7530 0.5568 0.3404
Sn ×1 at 0.5000 0.0000 0.0000
H ×2 at 0.0717 0.8930 0.6732
H ×2 at 0.5684 0.8857 0.1706
H ×2 at 0.9314 0.3923 0.8278
H ×2 at 0.4290 0.3881 0.3264
H ×2 at 0.1531 0.7948 0.7420
H ×2 at 0.6480 0.7894 0.2408
H ×2 at 0.8470 0.2944 0.7592
H ×2 at 0.3481 0.2883 0.2577
O ×2 at 0.8782 0.9590 0.6088
O ×2 at 0.3799 0.9535 0.1053
O ×2 at 0.1202 0.4600 0.8915
O ×2 at 0.6210 0.4561 0.3920
O ×2 at 0.7425 0.4695 0.5572
O ×2 at 0.2421 0.4617 0.0554
O ×2 at 0.2626 0.9741 0.9431
O ×2 at 0.7577 0.9676 0.4426
O ×2 at 0.8097 0.2387 0.6579
O ×2 at 0.3114 0.2322 0.1559
O ×2 at 0.1912 0.7403 0.8436
O ×2 at 0.6900 0.7352 0.3420
O ×2 at 0.1439 0.8040 0.6845
O ×2 at 0.6399 0.7968 0.1831
O ×2 at 0.8568 0.3043 0.8167
O ×2 at 0.3563 0.2991 0.3152
O ×2 at 0.0443 0.4485 0.6254
O ×2 at 0.5444 0.4440 0.1233
O ×2 at 0.9569 0.9490 0.8794
O ×2 at 0.4565 0.9466 0.3726
O ×2 at 0.9512 0.2335 0.5142
O ×2 at 0.4537 0.2296 0.0118
O ×2 at 0.0573 0.7337 0.9882
O ×2 at 0.5466 0.7339 0.4850
O ×2 at 0.2519 0.5037 0.7502
O ×2 at 0.7535 0.0046 0.7528
Volume 1104.2 Å³ per formula unit, formation energy -248.93 eV per formula unit

---

KMg6Hf
Space group P-6m2 (No. 187), 8 atoms in the conventional cell
Cell: a = 6.615 Å, c = 5.190 Å
K ×1 at 0.3333 0.6667 0.0000
Hf ×1 at 0.0000 0.0000 0.5000
Mg ×3 at 0.3175 0.1587 0.0000
Mg ×3 at 0.9813 0.4907 0.5000
Volume 196.9 Å³ per formula unit, formation energy 1.82 eV per formula unit

---

## Crystal structures (±0.05 eV/atom)

MgAl4H12O12
Space group P1 (No. 1), 29 atoms in the conventional cell
Cell: a = 5.134 Å, b = 6.930 Å, c = 7.421 Å, α = 90.95 °, β = 110.11 °, γ = 110.28 °
Mg ×1 at 0.5585 0.6562 0.1222; neighbours 4 O at 1.88–2.14 Å, 1 H at 1.94 Å
Al ×1 at 0.6682 0.1772 0.1735; neighbours 6 O at 1.86–1.96 Å
Al ×1 at 0.3279 0.8592 0.8124; neighbours 6 O at 1.82–1.99 Å
Al ×1 at 0.3167 0.3304 0.3576; neighbours 6 O at 1.84–2.07 Å
Al ×1 at 0.6610 0.6921 0.6771; neighbours 6 O at 1.76–2.00 Å
H ×1 at 0.2443 0.2590 0.9807; neighbours 1 O at 0.96 Å
H ×1 at 0.9913 0.7540 0.2413; neighbours 1 Mg at 1.94 Å
H ×1 at 0.2383 0.7993 0.4486; neighbours 1 O at 0.97 Å
H ×1 at 0.5701 0.0915 0.4789; neighbours 1 O at 0.97 Å
H ×1 at 0.8068 0.6002 0.4318; neighbours 1 O at 0.97 Å
H ×1 at 0.4453 0.3274 0.7100; neighbours 1 O at 0.97 Å
H ×1 at 0.7841 0.1439 0.8788; neighbours 1 O at 0.96 Å
H ×1 at 0.2005 0.8531 0.1234; neighbours 1 O at 0.98 Å
H ×1 at 0.0132 0.5613 0.2290; neighbours 1 O at 0.98 Å
H ×1 at 0.9971 0.4859 0.7052; neighbours 1 O at 0.96 Å
H ×1 at 0.0012 0.0259 0.6102; neighbours 1 O at 0.96 Å
H ×1 at 0.9937 0.9531 0.2702; neighbours 1 O at 0.98 Å
O ×1 at 0.4002 0.3305 0.1037; neighbours 1 H at 0.96 Å, 2 Al at 1.96–2.07 Å, 1 Mg at 2.10 Å
O ×1 at 0.6053 0.7407 0.8923; neighbours 2 Al at 1.76–1.82 Å, 1 Mg at 1.88 Å
O ×1 at 0.3930 0.8358 0.5778; neighbours 1 H at 0.97 Å, 2 Al at 1.90–1.92 Å
O ×1 at 0.5950 0.2056 0.4045; neighbours 1 H at 0.97 Å, 2 Al at 1.85–1.90 Å
O ×1 at 0.6154 0.6122 0.4047; neighbours 1 H at 0.97 Å, 2 Al at 1.95–2.00 Å, 1 Mg at 2.06 Å
O ×1 at 0.3754 0.4077 0.6123; neighbours 1 H at 0.97 Å, 2 Al at 1.85–1.94 Å
O ×1 at 0.6107 0.1384 0.9043; neighbours 1 H at 0.96 Å, 2 Al at 1.91 Å
O ×1 at 0.3778 0.8942 0.0898; neighbours 1 H at 0.98 Å, 2 Al at 1.94–1.99 Å, 1 Mg at 2.14 Å
O ×1 at 0.0095 0.4197 0.2385; neighbours 1 H at 0.98 Å, 2 Al at 1.84–1.86 Å
O ×1 at 0.9926 0.6075 0.7665; neighbours 1 H at 0.96 Å, 2 Al at 1.90 Å
O ×1 at 0.0046 0.9529 0.7200; neighbours 1 H at 0.96 Å, 2 Al at 1.90–1.97 Å
O ×1 at 0.9831 0.0893 0.2940; neighbours 1 H at 0.98 Å, 2 Al at 1.84–1.87 Å
Volume 229.8 Å³ per formula unit, formation energy −1.929 eV/atom

---

Dy2CrGe4
Space group Amm2 (No. 38), 14 atoms in the conventional cell
Cell: a = 4.219 Å, b = 4.264 Å, c = 15.355 Å
Dy ×2 at 0.0000 0.0000 0.5988; neighbours 10 Ge at 3.01–3.10 Å, 1 Cr at 3.05 Å, 6 Dy at 3.76–4.26 Å
Dy ×2 at 0.5000 0.5000 0.8960; neighbours 10 Ge at 3.12–3.34 Å, 4 Cr at 3.36 Å, 6 Dy at 3.76–4.26 Å
Cr ×2 at 0.0000 0.0000 0.7976; neighbours 5 Ge at 2.28–2.38 Å, 5 Dy at 3.05–3.36 Å
Ge ×2 at 0.0000 0.0000 0.9523; neighbours 1 Cr at 2.38 Å, 2 Ge at 2.71 Å, 6 Dy at 3.10–3.12 Å
Ge ×2 at 0.5000 0.5000 0.5633; neighbours 2 Ge at 2.71 Å, 6 Dy at 3.05–3.34 Å
Ge ×2 at 0.0000 0.5000 0.7367; neighbours 2 Cr at 2.33 Å, 4 Dy at 3.01–3.23 Å
Ge ×2 at 0.5000 0.0000 0.7419; neighbours 2 Cr at 2.28 Å, 4 Dy at 3.05–3.19 Å
Volume 138.1 Å³ per formula unit, formation energy −0.534 eV/atom